# Crystal structures (calculated, machine-learned potential, ±6 kJ/mol per atom)

### YErO3
Space group Pnma (No. 62), 20 atoms in the conventional cell
Cell: a = 5.875 Å, b = 8.366 Å, c = 5.608 Å
Y ×4 at 0.4444 0.7500 0.0224; neighbours 8 O at 2.22–3.12 Å
Er ×4 at 0.0000 0.0000 0.0000; neighbours 6 O at 2.19–2.31 Å
O ×4 at 0.9171 0.2500 0.1516; neighbours 2 Y at 2.23–2.34 Å, 2 Er at 2.31 Å
O ×8 at 0.6916 0.5821 0.1882; neighbours 2 Er at 2.19–2.21 Å, 3 Y at 2.22–3.12 Å
Volume 68.9 Å³ per formula unit, formation energy -1870 kJ/mol

### ZnErO3
Space group Pm-3m (No. 221), 5 atoms in the conventional cell
Cell: a = 3.783 Å
Er ×1 at 0.5000 0.5000 0.5000; neighbours 12 O at 2.67 Å
Zn ×1 at 0.0000 0.0000 0.0000; neighbours 6 O at 1.89 Å
O ×3 at 0.0000 0.0000 0.5000; neighbours 2 Zn at 1.89 Å, 4 Er at 2.67 Å
Volume 54.1 Å³ per formula unit, formation energy -1021 kJ/mol
Same arrangement of atoms: CaSiO3, CsFeF3, NpTcO3, HgSiO3

### Er4Zr3O12
Space group P-1 (No. 2), 38 atoms in the conventional cell
Cell: a = 6.320 Å, b = 6.381 Å, c = 12.658 Å, α = 99.30 °, β = 99.24 °, γ = 99.41 °
Er ×2 at 0.3874 0.8654 0.0985; neighbours 7 O at 2.18–2.59 Å
Er ×2 at 0.3092 0.6103 0.8183; neighbours 7 O at 2.21–2.54 Å
Er ×2 at 0.2974 0.6103 0.3189; neighbours 7 O at 2.17–2.45 Å
Er ×2 at 0.8580 0.6939 0.4473; neighbours 7 O at 2.19–2.55 Å
Zr ×2 at 0.3912 0.8580 0.5954; neighbours 7 O at 2.07–2.47 Å
Zr ×2 at 0.0077 0.0061 0.7523; neighbours 6 O at 2.07–2.13 Å
Zr ×2 at 0.8546 0.6768 0.9468; neighbours 7 O at 2.06–2.83 Å
O ×2 at 0.3214 0.9432 0.7823; neighbours 2 Zr at 2.07–2.47 Å, 2 Er at 2.22 Å
O ×2 at 0.0325 0.8953 0.0887; neighbours 3 Zr at 2.08–2.83 Å, 1 Er at 2.27 Å
O ×2 at 0.3161 0.9618 0.2945; neighbours 2 Zr at 2.09–2.16 Å, 2 Er at 2.30–2.59 Å
O ×2 at 0.5881 0.8194 0.9619; neighbours 1 Zr at 2.06 Å, 3 Er at 2.26–2.37 Å
O ×2 at 0.0742 0.9245 0.5934; neighbours 2 Zr at 2.11 Å, 2 Er at 2.26–2.55 Å
O ×2 at 0.9270 0.6942 0.7917; neighbours 2 Zr at 2.10–2.13 Å, 2 Er at 2.31–2.54 Å
O ×2 at 0.5657 0.8318 0.4617; neighbours 2 Zr at 2.16–2.21 Å, 2 Er at 2.19–2.36 Å
O ×2 at 0.1726 0.5766 0.9662; neighbours 2 Zr at 2.10–2.20 Å, 2 Er at 2.21–2.34 Å
O ×2 at 0.9271 0.6817 0.2784; neighbours 1 Zr at 2.08 Å, 3 Er at 2.23–2.45 Å
O ×2 at 0.4075 0.5660 0.1579; neighbours 1 Zr at 2.17 Å, 3 Er at 2.18–2.27 Å
O ×2 at 0.1851 0.5949 0.4710; neighbours 3 Er at 2.17–2.25 Å, 1 Zr at 2.18 Å
O ×2 at 0.4288 0.5837 0.6580; neighbours 1 Zr at 2.07 Å, 3 Er at 2.27–2.37 Å
Volume 243.9 Å³ per formula unit, formation energy -7160 kJ/mol

### Er2Zr2O7
Space group Pmma (No. 51), 22 atoms in the conventional cell
Cell: a = 7.385 Å, b = 3.560 Å, c = 10.476 Å
Er ×2 at 0.0000 0.0000 0.5000; neighbours 6 O at 2.23–2.26 Å
Er ×2 at 0.7500 0.5000 0.2253; neighbours 6 O at 2.15–2.27 Å
Zr ×2 at 0.7500 0.5000 0.7551; neighbours 8 O at 2.13–2.51 Å
Zr ×2 at 0.0000 0.0000 0.0000; neighbours 8 O at 2.18–2.31 Å
O ×2 at 0.7500 0.0000 0.6200; neighbours 2 Er at 2.23 Å, 2 Zr at 2.27 Å
O ×4 at 0.9599 0.5000 0.3698; neighbours 3 Er at 2.17–2.26 Å, 1 Zr at 2.51 Å
O ×2 at 0.7500 0.0000 0.1105; neighbours 2 Er at 2.15 Å, 2 Zr at 2.18 Å
O ×2 at 0.2500 0.0000 0.1328; neighbours 4 Zr at 2.13–2.31 Å
O ×4 at 0.9819 0.5000 0.8813; neighbours 3 Zr at 2.16 Å, 1 Er at 2.27 Å
Volume 137.7 Å³ per formula unit, formation energy -3966 kJ/mol

### Er2Zr2O7
Space group C2/m (No. 12), 22 atoms in the conventional cell
Cell: a = 6.905 Å, b = 9.333 Å, c = 5.529 Å, β = 99.53 °
Er ×4 at 0.0000 0.6915 0.0000; neighbours 6 O at 2.19–2.31 Å
Zr ×4 at 0.2422 0.5000 0.5984; neighbours 5 O at 1.95–2.31 Å
O ×2 at 0.5000 0.5000 0.5000; neighbours 2 Zr at 1.95 Å
O ×8 at 0.2661 0.6760 0.7986; neighbours 1 Zr at 1.97 Å, 2 Er at 2.19–2.31 Å
O ×4 at 0.0570 0.5000 0.2667; neighbours 2 Zr at 2.05–2.31 Å, 2 Er at 2.31 Å
Volume 175.7 Å³ per formula unit, formation energy -3975 kJ/mol

### Er2Zr8O19
Space group P-4m2 (No. 115), 29 atoms in the conventional cell
Cell: a = 3.602 Å, c = 25.780 Å
Er ×2 at 0.5000 0.0000 0.4417; neighbours 6 O at 2.08–2.35 Å
Zr ×2 at 0.5000 0.0000 0.6551; neighbours 8 O at 2.11–2.32 Å
Zr ×2 at 0.0000 0.5000 0.7541; neighbours 8 O at 2.12–2.31 Å
Zr ×2 at 0.5000 0.0000 0.8527; neighbours 8 O at 2.13–2.29 Å
Zr ×2 at 0.0000 0.5000 0.9510; neighbours 8 O at 2.16–2.25 Å
O ×2 at 0.5000 0.5000 0.6978; neighbours 4 Zr at 2.11–2.31 Å
O ×2 at 0.0000 0.0000 0.8084; neighbours 4 Zr at 2.13–2.28 Å
O ×2 at 0.5000 0.5000 0.8988; neighbours 4 Zr at 2.16–2.25 Å
O ×1 at 0.0000 0.0000 0.0000; neighbours 4 Zr at 2.20 Å
O ×2 at 0.5000 0.5000 0.2020; neighbours 4 Zr at 2.13–2.29 Å
O ×2 at 0.0000 0.0000 0.2890; neighbours 4 Zr at 2.12–2.31 Å
O ×2 at 0.0000 0.0000 0.3873; neighbours 2 Zr at 2.11 Å, 2 Er at 2.28 Å
O ×2 at 0.5000 0.5000 0.4017; neighbours 2 Er at 2.08 Å, 2 Zr at 2.32 Å
O ×1 at 0.0000 0.0000 0.5000; neighbours 4 Er at 2.35 Å
O ×2 at 0.0000 0.0000 0.9046; neighbours 4 Zr at 2.16–2.24 Å
O ×1 at 0.5000 0.5000 0.0000; neighbours 4 Zr at 2.20 Å
Volume 334.6 Å³ per formula unit, formation energy -10507 kJ/mol
Same arrangement of atoms: La2Th8O19, Y2Zr8O19

### ErOs3
Space group P6_3/mmc (No. 194), 8 atoms in the conventional cell
Cell: a = 5.719 Å, c = 4.588 Å
Er ×2 at 0.6667 0.3333 0.2500; neighbours 12 Os at 2.86 Å, 8 Er at 4.02–4.59 Å
Os ×6 at 0.3204 0.1602 0.7500; neighbours 8 Os at 2.75–2.97 Å, 4 Er at 2.86 Å
Volume 65.0 Å³ per formula unit, formation energy 142 kJ/mol

### ErPaOs2
Space group Fm-3m (No. 225), 16 atoms in the conventional cell
Cell: a = 6.803 Å
Er ×4 at 0.5000 0.5000 0.0000; neighbours 8 Os at 2.95 Å, 6 Pa at 3.40 Å
Pa ×4 at 0.0000 0.0000 0.5000; neighbours 8 Os at 2.95 Å, 6 Er at 3.40 Å, 12 Pa at 4.81 Å
Os ×8 at 0.7500 0.2500 0.2500; neighbours 4 Pa at 2.95 Å, 4 Er at 2.95 Å, 6 Os at 3.40 Å
Volume 78.7 Å³ per formula unit, formation energy -100 kJ/mol
Same arrangement of atoms: TmRh2Pb, YRh2Cd, TmPt2Cd, LuScIr2


Er3Pd20P6
Space group Fm-3m (No. 225), 116 atoms in the conventional cell
Cell: a = 12.064 Å
Er ×4 at 0.5000 0.5000 0.0000; neighbours 12 Pd at 2.95 Å, 6 P at 3.17 Å
Er ×8 at 0.7500 0.2500 0.2500; neighbours 16 Pd at 2.80–3.29 Å
P ×24 at 0.7629 0.0000 0.5000; neighbours 8 Pd at 2.35–2.46 Å, 1 Er at 3.17 Å
Pd ×48 at 0.0000 0.1729 0.1729; neighbours 2 P at 2.35 Å, 9 Pd at 2.63–2.99 Å, 3 Er at 2.95–3.29 Å
Pd ×32 at 0.8840 0.8840 0.6160; neighbours 3 P at 2.46 Å, 9 Pd at 2.80–2.99 Å, 1 Er at 2.80 Å
Volume 438.9 Å³ per formula unit, formation energy -2202 kJ/mol

Rb3Er3P4S16
Space group P2_1/c (No. 14), 104 atoms in the conventional cell
Cell: a = 9.109 Å, b = 15.554 Å, c = 19.726 Å, β = 111.72 °
Rb ×4 at 0.6825 0.0359 0.7722; neighbours 10 S at 3.24–3.84 Å
Rb ×4 at 0.7803 0.8945 0.5658; neighbours 10 S at 3.38–3.88 Å
Rb ×4 at 0.2146 0.4979 0.4208; neighbours 10 S at 3.36–4.24 Å
Er ×4 at 0.0059 0.7599 0.3155; neighbours 8 S at 2.68–3.25 Å
Er ×4 at 0.5473 0.7745 0.8361; neighbours 8 S at 2.72–3.02 Å
Er ×4 at 0.2705 0.7230 0.0853; neighbours 7 S at 2.73–2.91 Å
P ×4 at 0.6604 0.3592 0.0826; neighbours 4 S at 2.02–2.06 Å
P ×4 at 0.0931 0.1888 0.0304; neighbours 4 S at 2.02–2.06 Å
P ×4 at 0.6544 0.7049 0.6872; neighbours 4 S at 2.02–2.06 Å
P ×4 at 0.2149 0.6174 0.2311; neighbours 4 S at 2.01–2.09 Å
S ×4 at 0.2428 0.7505 0.2262; neighbours 1 P at 2.09 Å, 3 Er at 2.84–3.25 Å, 1 Rb at 3.39 Å
S ×4 at 0.8584 0.7056 0.6692; neighbours 1 P at 2.02 Å, 1 Er at 2.75 Å, 2 Rb at 3.50–3.57 Å
S ×4 at 0.6983 0.6899 0.4833; neighbours 1 P at 2.02 Å, 1 Er at 2.77 Å, 2 Rb at 3.41–3.53 Å
S ×4 at 0.5244 0.6132 0.8874; neighbours 1 P at 2.03 Å, 1 Er at 2.74 Å, 2 Rb at 3.24–3.43 Å
S ×4 at 0.3113 0.7275 0.4107; neighbours 1 P at 2.06 Å, 2 Er at 2.77–3.02 Å, 1 Rb at 3.70 Å
S ×4 at 0.9146 0.3747 0.4528; neighbours 1 P at 2.03 Å, 1 Er at 2.83 Å, 3 Rb at 3.58–3.70 Å
S ×4 at 0.3822 0.9018 0.5197; neighbours 1 P at 2.02 Å, 1 Er at 2.73 Å, 2 Rb at 3.40–3.64 Å
S ×4 at 0.4324 0.1751 0.3051; neighbours 1 P at 2.06 Å, 2 Er at 2.87–2.96 Å, 2 Rb at 3.61–3.88 Å
S ×4 at 0.5252 0.1417 0.8904; neighbours 1 P at 2.03 Å, 1 Er at 2.73 Å, 3 Rb at 3.56–4.24 Å
S ×4 at 0.9724 0.4021 0.7391; neighbours 1 P at 2.02 Å, 1 Er at 2.78 Å, 3 Rb at 3.36–3.84 Å
S ×4 at 0.1414 0.5843 0.8449; neighbours 1 P at 2.04 Å, 1 Er at 2.68 Å, 2 Rb at 3.35–3.38 Å
S ×4 at 0.0061 0.3082 0.0379; neighbours 1 P at 2.05 Å, 2 Er at 2.82–3.03 Å, 1 Rb at 3.57 Å
S ×4 at 0.8474 0.8629 0.8669; neighbours 1 P at 2.06 Å, 2 Er at 2.80–2.92 Å, 2 Rb at 3.30–3.79 Å
S ×4 at 0.2830 0.3479 0.2110; neighbours 1 P at 2.05 Å, 2 Er at 2.82–2.84 Å, 1 Rb at 3.84 Å
S ×4 at 0.4100 0.9323 0.8107; neighbours 1 P at 2.04 Å, 1 Er at 2.72 Å, 2 Rb at 3.28–3.45 Å
S ×4 at 0.1834 0.5719 0.1313; neighbours 1 P at 2.01 Å, 1 Er at 2.74 Å, 1 Rb at 3.45 Å
Volume 649.1 Å³ per formula unit, formation energy -3186 kJ/mol

ErPS4
Space group I4_1/acd (No. 142), 96 atoms in the conventional cell, origin choice 2
Cell: a = 10.581 Å, c = 18.857 Å
Er ×8 at 0.0000 0.2500 0.8750; neighbours 8 S at 2.77–2.98 Å
Er ×8 at 0.5000 0.7500 0.1250; neighbours 8 S at 2.86 Å
P ×16 at 0.0372 0.0000 0.2500; neighbours 4 S at 2.03 Å
S ×32 at 0.0866 0.6122 0.9962; neighbours 1 P at 2.03 Å, 2 Er at 2.86–2.98 Å
S ×32 at 0.2548 0.3185 0.0896; neighbours 1 P at 2.03 Å, 2 Er at 2.77–2.87 Å
Volume 131.9 Å³ per formula unit, formation energy -714 kJ/mol

ErPS
Space group Pnma (No. 62), 24 atoms in the conventional cell
Cell: a = 5.280 Å, b = 5.248 Å, c = 16.409 Å
Er ×4 at 0.4847 0.7500 0.3625; neighbours 5 S at 2.73–2.85 Å, 4 P at 3.02 Å
Er ×4 at 0.0142 0.7500 0.6456; neighbours 5 S at 2.70–2.79 Å, 4 P at 2.87–3.03 Å
P ×8 at 0.2893 0.9661 0.9976; neighbours 2 P at 2.25 Å, 4 Er at 2.87–3.04 Å
S ×4 at 0.4858 0.7500 0.1888; neighbours 5 Er at 2.72–2.85 Å
S ×4 at 0.0111 0.7500 0.8158; neighbours 5 Er at 2.70–2.79 Å
Volume 56.8 Å³ per formula unit, formation energy -524 kJ/mol

Tl2ErP2Se7
Space group C2/c (No. 15), 96 atoms in the conventional cell
Cell: a = 23.633 Å, b = 6.893 Å, c = 19.585 Å, β = 125.17 °
Er ×8 at 0.1584 0.0957 0.7374; neighbours 8 Se at 2.85–3.83 Å
Tl ×8 at 0.1876 0.0919 0.5265; neighbours 6 Se at 3.12–3.66 Å
Tl ×8 at 0.4836 0.0701 0.6254; neighbours 9 Se at 3.17–3.72 Å
P ×8 at 0.3419 0.0599 0.8665; neighbours 4 Se at 2.19–2.23 Å
P ×8 at 0.5529 0.5797 0.8094; neighbours 3 Se at 2.16–2.19 Å, 1 P at 2.23 Å
Se ×8 at 0.5398 0.5856 0.9097; neighbours 1 P at 2.16 Å, 3 Tl at 3.12–3.60 Å, 1 Er at 3.83 Å
Se ×8 at 0.6019 0.8398 0.8014; neighbours 1 P at 2.19 Å, 1 Er at 2.85 Å, 2 Tl at 3.33–3.46 Å
Se ×8 at 0.0937 0.2983 0.5785; neighbours 1 P at 2.20 Å, 1 Er at 2.91 Å, 3 Tl at 3.26–3.72 Å
Se ×8 at 0.2264 0.4852 0.7687; neighbours 1 P at 2.23 Å, 2 Er at 2.90–3.01 Å, 1 Tl at 3.37 Å
Se ×8 at 0.2762 0.1019 0.9111; neighbours 1 P at 2.20 Å, 1 Er at 2.90 Å, 2 Tl at 3.52–3.66 Å
Se ×8 at 0.4106 0.3050 0.8932; neighbours 1 P at 2.19 Å, 1 Er at 2.90 Å, 1 Tl at 3.17 Å
Se ×8 at 0.3930 0.3277 0.6936; neighbours 1 P at 2.18 Å, 1 Er at 2.93 Å, 3 Tl at 3.51–3.61 Å
Volume 326.0 Å³ per formula unit, formation energy -778 kJ/mol

ErPa3
Space group Pm-3m (No. 221), 4 atoms in the conventional cell
Cell: a = 4.701 Å
Er ×1 at 0.5000 0.5000 0.5000; neighbours 12 Pa at 3.32 Å, 6 Er at 4.70 Å
Pa ×3 at 0.0000 0.5000 0.0000; neighbours 4 Er at 3.32 Å, 14 Pa at 3.32–4.70 Å
Volume 103.9 Å³ per formula unit, formation energy 43 kJ/mol